Crystal structures (computed, machine-learned potential, ±3 kJ/mol per atom)

### LiMg14CO16
Space group Cm (No. 8), 64 atoms in the conventional cell
Cell: a = 11.984 Å, b = 11.884 Å, c = 4.141 Å, β = 90.62 °
Li ×2 at 0.9941 0.0000 0.0012; neighbours 6 O at 2.07–2.27 Å
Mg ×4 at 0.7473 0.7563 0.0016; neighbours 6 O at 1.94–2.53 Å
Mg ×4 at 0.6220 0.6221 0.5015; neighbours 6 O at 2.05–2.16 Å
Mg ×4 at 0.3803 0.3777 0.5001; neighbours 6 O at 2.05–2.18 Å
Mg ×4 at 0.3733 0.8729 0.5123; neighbours 6 O at 1.99–2.13 Å
Mg ×4 at 0.6272 0.1251 0.4934; neighbours 6 O at 2.07–2.28 Å
Mg ×2 at 0.2336 0.0000 0.0029; neighbours 6 O at 1.96–2.18 Å
Mg ×4 at 0.5093 0.2528 0.0003; neighbours 6 O at 2.04–2.35 Å
Mg ×2 at 0.7463 0.0000 0.9965; neighbours 6 O at 2.07–2.23 Å
C ×2 at 0.4501 0.0000 0.0777; neighbours 3 O at 1.37–1.41 Å
O ×4 at 0.1330 0.8701 0.0017; neighbours 5 Mg at 1.96–2.08 Å, 1 Li at 2.27 Å
O ×4 at 0.3880 0.0978 0.0080; neighbours 1 C at 1.41 Å, 5 Mg at 2.09–2.53 Å
O ×4 at 0.3757 0.6353 0.0001; neighbours 5 Mg at 2.01–2.23 Å, 1 Li at 2.14 Å
O ×4 at 0.6312 0.8698 0.9925; neighbours 5 Mg at 1.94–2.08 Å
O ×2 at 0.2523 0.0000 0.5040; neighbours 6 Mg at 2.08–2.13 Å
O ×4 at 0.5006 0.2443 0.5009; neighbours 6 Mg at 2.07–2.15 Å
O ×2 at 0.7487 0.0000 0.4968; neighbours 6 Mg at 2.07–2.14 Å
O ×2 at 0.0015 0.0000 0.5009; neighbours 4 Mg at 2.05 Å, 2 Li at 2.07 Å
O ×4 at 0.2553 0.2450 0.5020; neighbours 6 Mg at 1.99–2.18 Å
O ×2 at 0.4874 0.0000 0.3912; neighbours 1 C at 1.37 Å, 4 Mg at 2.10–2.28 Å
Volume 294.9 Å³ per formula unit, formation energy -8682 kJ/mol

### LiMg6CO8
Space group Cm (No. 8), 32 atoms in the conventional cell
Cell: a = 5.857 Å, b = 5.853 Å, c = 8.504 Å, β = 91.68 °
Li ×2 at 0.4959 0.5000 0.0007; neighbours 6 O at 2.10–2.15 Å
Mg ×2 at 0.4979 0.5000 0.4983; neighbours 6 O at 2.07–2.14 Å
Mg ×2 at 0.9979 0.5000 0.5105; neighbours 6 O at 1.93–2.53 Å
Mg ×4 at 0.7581 0.7477 0.7618; neighbours 6 O at 2.07–2.35 Å
Mg ×4 at 0.2378 0.2545 0.2444; neighbours 6 O at 2.04–2.11 Å
C ×2 at 0.9193 0.5000 0.0441; neighbours 3 O at 1.35–1.48 Å
O ×2 at 0.5048 0.5000 0.7480; neighbours 5 Mg at 2.07–2.12 Å, 1 Li at 2.15 Å
O ×2 at 0.4909 0.5000 0.2471; neighbours 5 Mg at 2.06–2.14 Å, 1 Li at 2.10 Å
O ×2 at 0.0110 0.5000 0.7378; neighbours 5 Mg at 1.93–2.09 Å
O ×2 at 0.9866 0.5000 0.2129; neighbours 1 C at 1.48 Å, 5 Mg at 2.07–2.53 Å
O ×4 at 0.8050 0.6946 0.0092; neighbours 1 C at 1.35 Å, 2 Mg at 2.08–2.14 Å, 2 Li at 2.11–2.14 Å
O ×4 at 0.2470 0.2505 0.4849; neighbours 6 Mg at 2.04–2.35 Å
Volume 145.7 Å³ per formula unit, formation energy -4005 kJ/mol

### Li3MgCPO7
Space group P2_1/m (No. 11), 26 atoms in the conventional cell
Cell: a = 4.902 Å, b = 6.341 Å, c = 8.267 Å, β = 95.54 °
Li ×2 at 0.2916 0.7500 0.8972; neighbours 4 O at 1.88–2.10 Å
Li ×4 at 0.7644 0.9819 0.7298; neighbours 5 O at 2.06–2.19 Å
Mg ×2 at 0.2906 0.2500 0.6644; neighbours 6 O at 1.99–2.23 Å
P ×2 at 0.2306 0.7500 0.5879; neighbours 4 O at 1.52–1.54 Å
C ×2 at 0.1815 0.2500 0.9588; neighbours 3 O at 1.28 Å
O ×2 at 0.4322 0.2500 0.9292; neighbours 1 C at 1.28 Å, 1 Li at 1.88 Å, 1 Mg at 2.23 Å
O ×2 at 0.8884 0.7500 0.8953; neighbours 1 C at 1.29 Å, 3 Li at 1.97–2.06 Å
O ×2 at 0.9969 0.2500 0.8364; neighbours 1 C at 1.29 Å, 1 Mg at 2.12 Å, 2 Li at 2.18 Å
O ×4 at 0.3329 0.9391 0.6927; neighbours 1 P at 1.53 Å, 1 Mg at 1.99 Å, 2 Li at 2.10–2.13 Å
O ×2 at 0.9143 0.7500 0.5632; neighbours 1 P at 1.54 Å, 1 Mg at 2.05 Å, 2 Li at 2.19 Å
O ×2 at 0.6619 0.2500 0.5786; neighbours 1 P at 1.52 Å, 1 Mg at 2.02 Å, 2 Li at 2.14 Å
Volume 127.9 Å³ per formula unit, formation energy -3149 kJ/mol

### Na2LiMnCPO7
Space group P1 (No. 1), 52 atoms in the conventional cell
Cell: a = 6.669 Å, b = 8.756 Å, c = 10.089 Å, α = 88.99 °, β = 89.98 °, γ = 86.59 °
Na ×1 at 0.7460 0.9154 0.1203; neighbours 6 O at 2.21–2.66 Å
Na ×1 at 0.7735 0.9132 0.6210; neighbours 6 O at 2.27–2.71 Å
Na ×1 at 0.9908 0.7444 0.3695; neighbours 7 O at 2.25–2.90 Å
Na ×1 at 0.4879 0.7525 0.3831; neighbours 6 O at 2.24–2.64 Å
Na ×1 at 0.4817 0.7521 0.8657; neighbours 7 O at 2.34–2.63 Å
Na ×1 at 0.5111 0.2532 0.1274; neighbours 7 O at 2.36–2.67 Å
Na ×1 at 0.5070 0.2449 0.6204; neighbours 7 O at 2.28–2.98 Å
Na ×1 at 0.0114 0.2487 0.6230; neighbours 7 O at 2.31–3.00 Å
Li ×1 at 0.9485 0.7103 0.8888; neighbours 4 O at 1.99–2.11 Å
Li ×1 at 0.0453 0.2820 0.1155; neighbours 4 O at 2.04–2.10 Å
Li ×1 at 0.2179 0.1008 0.3737; neighbours 3 O at 1.99–2.06 Å
Li ×1 at 0.2210 0.0925 0.8803; neighbours 3 O at 1.94–2.03 Å
Mn ×1 at 0.2443 0.6433 0.1059; neighbours 6 O at 2.09–2.66 Å
Mn ×1 at 0.2350 0.6299 0.6144; neighbours 5 O at 2.06–2.18 Å
Mn ×1 at 0.7629 0.3594 0.3848; neighbours 6 O at 2.10–2.30 Å
Mn ×1 at 0.7669 0.3501 0.8904; neighbours 6 O at 2.10–2.31 Å
P ×1 at 0.7524 0.5834 0.1411; neighbours 4 O at 1.53 Å
P ×1 at 0.7455 0.5841 0.6461; neighbours 4 O at 1.53–1.55 Å
P ×1 at 0.2558 0.4090 0.3507; neighbours 4 O at 1.53–1.55 Å
P ×1 at 0.2534 0.4098 0.8569; neighbours 4 O at 1.52–1.55 Å
C ×1 at 0.2410 0.9602 0.1364; neighbours 3 O at 1.28 Å
C ×1 at 0.2387 0.9508 0.6397; neighbours 3 O at 1.29 Å
C ×1 at 0.7570 0.0601 0.3658; neighbours 3 O at 1.28 Å
C ×1 at 0.7672 0.0473 0.8673; neighbours 3 O at 1.28 Å
O ×1 at 0.7282 0.9176 0.3543; neighbours 1 C at 1.28 Å, 4 Na at 2.24–2.71 Å
O ×1 at 0.7607 0.9018 0.8574; neighbours 1 C at 1.28 Å, 1 Li at 2.05 Å, 3 Na at 2.34–2.66 Å
O ×1 at 0.2553 0.9293 0.0130; neighbours 1 C at 1.28 Å, 1 Li at 1.94 Å, 1 Na at 2.59 Å, 1 Mn at 2.66 Å
O ×1 at 0.2298 0.9342 0.5131; neighbours 1 C at 1.29 Å, 1 Li at 2.01 Å, 2 Na at 2.64–2.79 Å
O ×1 at 0.2323 0.8494 0.2227; neighbours 1 C at 1.30 Å, 1 Mn at 2.17 Å, 2 Na at 2.40–2.46 Å
O ×1 at 0.2103 0.8377 0.7192; neighbours 1 C at 1.29 Å, 1 Mn at 2.12 Å, 1 Na at 2.41 Å
O ×1 at 0.9237 0.6814 0.0924; neighbours 1 P at 1.54 Å, 1 Li at 2.07 Å, 1 Mn at 2.15 Å, 2 Na at 2.33–2.90 Å
O ×1 at 0.5571 0.6655 0.0902; neighbours 1 P at 1.53 Å, 1 Mn at 2.11 Å, 2 Na at 2.42–2.61 Å
O ×1 at 0.9192 0.6702 0.5874; neighbours 1 P at 1.53 Å, 1 Mn at 2.13 Å, 2 Na at 2.32–2.34 Å
O ×1 at 0.5505 0.6817 0.6167; neighbours 1 P at 1.54 Å, 1 Mn at 2.18 Å, 3 Na at 2.46–2.63 Å
O ×1 at 0.7508 0.5772 0.2940; neighbours 1 P at 1.54 Å, 1 Mn at 2.10 Å, 2 Na at 2.37–2.44 Å
O ×1 at 0.2540 0.5688 0.4109; neighbours 1 P at 1.54 Å, 1 Mn at 2.13 Å, 2 Na at 2.30–2.32 Å
O ×1 at 0.7727 0.5686 0.7986; neighbours 1 P at 1.55 Å, 1 Li at 1.99 Å, 1 Mn at 2.11 Å, 1 Na at 2.54 Å
O ×1 at 0.2196 0.5753 0.9056; neighbours 1 P at 1.54 Å, 1 Li at 2.11 Å, 1 Mn at 2.13 Å, 1 Na at 2.43 Å
O ×1 at 0.7814 0.4184 0.0925; neighbours 1 P at 1.54 Å, 1 Li at 2.08 Å, 1 Mn at 2.14 Å, 1 Na at 2.40 Å
O ×1 at 0.2335 0.4287 0.1985; neighbours 1 P at 1.55 Å, 1 Li at 2.04 Å, 1 Mn at 2.09 Å, 1 Na at 2.45 Å
O ×1 at 0.7404 0.4235 0.5893; neighbours 1 P at 1.53 Å, 1 Mn at 2.15 Å, 2 Na at 2.29–2.32 Å
O ×1 at 0.2437 0.4164 0.7043; neighbours 1 P at 1.54 Å, 1 Mn at 2.06 Å, 2 Na at 2.35–2.40 Å
O ×1 at 0.4493 0.3132 0.3830; neighbours 1 P at 1.53 Å, 1 Mn at 2.15 Å, 2 Na at 2.48–2.67 Å
O ×1 at 0.0836 0.3150 0.4029; neighbours 1 P at 1.54 Å, 1 Li at 2.06 Å, 1 Mn at 2.16 Å, 1 Na at 2.34 Å
O ×1 at 0.4539 0.3343 0.9027; neighbours 1 P at 1.52 Å, 1 Mn at 2.10 Å, 2 Na at 2.39–2.98 Å
O ×1 at 0.0909 0.3051 0.9099; neighbours 1 P at 1.55 Å, 2 Li at 2.03–2.10 Å, 1 Mn at 2.18 Å, 1 Na at 3.00 Å
O ×1 at 0.7738 0.1460 0.2625; neighbours 1 C at 1.28 Å, 1 Mn at 2.25 Å, 2 Na at 2.36–2.51 Å
O ×1 at 0.7793 0.1335 0.7626; neighbours 1 C at 1.29 Å, 1 Mn at 2.31 Å, 3 Na at 2.35–2.46 Å
O ×1 at 0.7712 0.1191 0.4811; neighbours 1 C at 1.29 Å, 3 Na at 2.27–2.49 Å, 1 Mn at 2.30 Å
O ×1 at 0.7624 0.1117 0.9803; neighbours 1 C at 1.28 Å, 2 Na at 2.21–2.52 Å, 1 Mn at 2.26 Å
O ×1 at 0.2365 0.0985 0.1772; neighbours 1 C at 1.28 Å, 2 Li at 1.99–2.08 Å, 1 Na at 2.39 Å
O ×1 at 0.2736 0.0806 0.6896; neighbours 1 C at 1.29 Å, 1 Li at 1.96 Å, 2 Na at 2.28–2.31 Å
Volume 147.0 Å³ per formula unit, formation energy -2885 kJ/mol